## Lowest-energy products of mixtures of solids, 0 K (calculated, from a machine-learned potential)

MnCl2 + MoCl4: no products of lower energy found
BaTe + Er: no products of lower energy found
RuTe2 + SnTe: no products of lower energy found
WO2 + 2 CoO → Co + CoWO4   -0.88 ± 0.14 eV


MoO2 + 3 CuO = Cu2O + CuMoO4   -0.54 ± 0.15 eV
Nd2O3 + Rb2O = 2 RbNdO2   -1.18 ± 0.13 eV
CaTe + Hf: no products of lower energy found


MnBr2 + YbBr3: no products of lower energy found

CaCl2 + Eu -> Ca + EuCl2
Formation energies (kcal/mol): CaCl2 -191; Eu 0; Ca 0; EuCl2 -197.
ΔE = 1×(0) + 1×(-197) − 1×(-191) − 1×(0) = -6 ± 1.8 kcal/mol

KF + EuF2: no products of lower energy found

Yb2Se3 + PdSe: no products of lower energy found

Er2O3 + CaO: no products of lower energy found

WS2 + TiS2: no products of lower energy found

WF6 + CF4: no products of lower energy found

Re2O7 + Bi2O3 -> 2 BiReO5
Formation energies (kcal/mol): Re2O7 -307.6; Bi2O3 -136.6; BiReO5 -233.4.
ΔE = 2×(-233.4) − 1×(-307.6) − 1×(-136.6) ≈ -23 ± 5 kcal/mol


8 GeF2 + 4 RbF = 3 Ge + Ge3F8 + 2 Rb2GeF6   -538 ± 60 kJ/mol
WCl4 + GeCl4: no products of lower energy found
8 Sb2Te3 + 15 Cr = 16 Sb + 3 Cr5Te8   -872 ± 150 kJ/mol


CaI2 + NiI2: no products of lower energy found
3 PbF2 + 2 Cr ⟶ 3 Pb + 2 CrF3   -67 ± 5 kcal/mol
DyN + Mg: no products of lower energy found
BeO + Ga: no products of lower energy found
PrN + Ca3N2: no products of lower energy found
2 EuF2 + 2 HgF2 ⟶ 2 EuF3 + Hg2F2   -96 ± 2 kcal/mol
BCl3 + 3 Li ⟶ B + 3 LiCl   -188 ± 3 kcal/mol
3 K2O + 2 Eu ⟶ 6 K + Eu2O3   -147 ± 5 kcal/mol


NdF3 + Re: no products of lower energy found

CeO2 + CaO: no products of lower energy found

Tb2Se3 + Pb: no products of lower energy found